Relaxed crystal structures (calculated, ±0.05 eV per atom)

### Mg3Tm
Space group Pm-3m (No. 221), 4 atoms in the conventional cell
Cell: a = 4.613 Å
Tm ×1; neighbours 12 Mg at 3.26 Å, 6 Tm at 4.61 Å
Mg ×3; neighbours 8 Mg at 3.26 Å, 4 Tm at 3.26 Å
Volume 98.1 Å³ per formula unit, formation energy -0.23 eV per formula unit
Same arrangement of atoms: EuTl3, DyAl3, KPb3, PmPd3

### MgTm2
Space group Cmcm (No. 63), 12 atoms in the conventional cell
Cell: a = 3.589 Å, b = 16.896 Å, c = 5.405 Å
Tm ×4; neighbours 6 Mg at 3.25–3.28 Å, 8 Tm at 3.51–4.19 Å
Tm ×4; neighbours 2 Mg at 3.26 Å, 10 Tm at 3.34–3.59 Å
Mg ×4; neighbours 8 Tm at 3.25–3.28 Å, 2 Mg at 3.50 Å
Volume 81.9 Å³ per formula unit, formation energy -0.17 eV per formula unit

---

Relaxed crystal structure

### Mg2YTm
Space group Fm-3m (No. 225), 16 atoms in the conventional cell
Cell: a = 7.521 Å
Y ×4 at 0.5000 0.5000 0.5000
Tm ×4 at 0.0000 0.0000 0.0000
Mg ×8 at 0.2500 0.7500 0.2500
Volume 106.3 Å³ per formula unit, formation energy -0.38 eV per formula unit
Same arrangement of atoms: EuHg2Tl, Be2FePt, YbTbHg2, EuCdHg2